Relaxed crystal structure (calculated, machine-learned potential, ±0.03 eV per atom)

Ag2Mg2O5
Space group Pm (No. 6), 9 atoms in the conventional cell
Cell: a = 4.054 Å, b = 4.248 Å, c = 6.420 Å, β = 92.77 °
Mg ×1 at 0.4839 0.5000 0.8297
Mg ×1 at 0.5149 0.0000 0.1284
Ag ×1 at 0.0216 0.5000 0.2330
Ag ×1 at 0.8462 0.0000 0.5799
O ×1 at 0.9918 0.5000 0.8288
O ×1 at 0.8512 0.5000 0.6118
O ×1 at 0.0172 0.0000 0.2507
O ×1 at 0.5121 0.5000 0.1550
O ×1 at 0.4949 0.0000 0.8174
Volume 110.4 Å³ per formula unit, formation energy -10.21 eV per formula unit

---

Relaxed crystal structures (±1.2 kcal/mol per atom)

LiTiPt2
Space group Fm-3m (No. 225), 16 atoms in the conventional cell
Cell: a = 6.083 Å
Li ×4 at 0.0000 0.0000 0.0000; neighbours 8 Pt at 2.63 Å, 6 Ti at 3.04 Å
Ti ×4 at 0.5000 0.5000 0.5000; neighbours 8 Pt at 2.63 Å, 6 Li at 3.04 Å
Pt ×8 at 0.2500 0.2500 0.7500; neighbours 4 Ti at 2.63 Å, 4 Li at 2.63 Å, 6 Pt at 3.04 Å
Volume 56.3 Å³ per formula unit, formation energy −68 kcal/mol
Same arrangement of atoms: Ho2OsPd, YLuIr2, LuAg2Cd, TiPd2Al

LiCuPO4
Space group Pna2_1 (No. 33), 28 atoms in the conventional cell
Cell: a = 7.639 Å, b = 8.792 Å, c = 4.761 Å
Li ×4 at 0.0438 0.6214 0.9631; neighbours 3 O at 1.96–2.02 Å
Cu ×4 at 0.1652 0.0348 0.9700; neighbours 5 O at 1.91–2.22 Å
P ×4 at 0.2257 0.8496 0.5587; neighbours 4 O at 1.50–1.56 Å
O ×4 at 0.0525 0.9275 0.6587; neighbours 1 P at 1.56 Å, 2 Cu at 1.92–1.96 Å
O ×4 at 0.1398 0.4550 0.2113; neighbours 1 P at 1.56 Å, 2 Li at 1.96–2.02 Å, 1 Cu at 2.06 Å
O ×4 at 0.2519 0.8454 0.2460; neighbours 1 P at 1.50 Å, 1 Cu at 2.22 Å
O ×4 at 0.2198 0.6889 0.6841; neighbours 1 P at 1.53 Å, 1 Cu at 1.91 Å, 1 Li at 1.98 Å
Volume 79.9 Å³ per formula unit, formation energy −338 kcal/mol

MoCl4
Space group C2/m (No. 12), 30 atoms in the conventional cell
Cell: a = 6.056 Å, b = 9.837 Å, c = 11.385 Å, β = 90.27 °
Mo ×2 at 0.5000 0.5000 0.0000; neighbours 6 Cl at 2.29 Å
Mo ×4 at 0.5000 0.8608 0.5000; neighbours 6 Cl at 2.35–2.51 Å, 1 Mo at 2.74 Å
Cl ×8 at 0.3333 0.6707 0.6166; neighbours 2 Mo at 2.43–2.51 Å
Cl ×4 at 0.3339 0.0000 0.6427; neighbours 2 Mo at 2.35 Å
Cl ×4 at 0.3141 0.0000 0.1125; neighbours 1 Mo at 2.29 Å
Cl ×8 at 0.3515 0.3362 0.1181; neighbours 1 Mo at 2.29 Å
Volume 113.0 Å³ per formula unit, formation energy −108 kcal/mol

LaCoGe3
Space group I4mm (No. 107), 10 atoms in the conventional cell
Cell: a = 4.321 Å, c = 9.849 Å
La ×2 at 0.0000 0.0000 0.6603; neighbours 12 Ge at 3.13–3.33 Å, 5 Co at 3.31–3.45 Å, 4 La at 4.32 Å
Co ×2 at 0.0000 0.0000 0.9967; neighbours 5 Ge at 2.30–2.35 Å, 5 La at 3.31–3.45 Å
Ge ×4 at 0.0000 0.5000 0.9026; neighbours 2 Co at 2.35 Å, 2 Ge at 2.75 Å, 4 La at 3.22–3.33 Å
Ge ×2 at 0.5000 0.5000 0.7297; neighbours 1 Co at 2.30 Å, 4 Ge at 2.75 Å, 4 La at 3.13 Å
Volume 91.9 Å³ per formula unit, formation energy −75 kcal/mol
Same arrangement of atoms: LaRuGe3, EuPdGe3, CaPtSi3, PrCoGe3